Crystal structure (calculated, from a machine-learned potential, ±5 kJ/mol per atom)

### Hf2As
Space group Pnnm (No. 58), 36 atoms in the conventional cell
Cell: a = 12.412 Å, b = 15.314 Å, c = 3.662 Å
Hf ×4 at 0.1557 0.4779 0.0000; neighbours 4 As at 2.72–2.79 Å, 12 Hf at 3.11–3.92 Å
Hf ×4 at 0.0968 0.2431 0.0000; neighbours 5 As at 2.70–2.99 Å, 11 Hf at 3.17–3.67 Å
Hf ×4 at 0.5837 0.4252 0.0000; neighbours 3 As at 2.70–2.77 Å, 11 Hf at 3.04–3.66 Å
Hf ×4 at 0.4739 0.1044 0.0000; neighbours 3 As at 2.76–2.88 Å, 11 Hf at 3.11–3.66 Å
Hf ×4 at 0.8112 0.2935 0.0000; neighbours 5 As at 2.66–2.72 Å, 10 Hf at 3.14–3.66 Å
Hf ×4 at 0.8848 0.0814 0.0000; neighbours 4 As at 2.66–3.04 Å, 11 Hf at 3.04–3.79 Å
As ×4 at 0.4390 0.2878 0.0000; neighbours 8 Hf at 2.72–2.84 Å
As ×4 at 0.2429 0.0876 0.0000; neighbours 9 Hf at 2.70–3.04 Å
As ×4 at 0.6884 0.1508 0.0000; neighbours 7 Hf at 2.66–2.76 Å
Volume 58.0 Å³ per formula unit, formation energy -280 kJ/mol